Relaxed crystal structures (computed, ±0.03 eV per atom)

### Cs2RbTaF6
Space group C2/m (No. 12), 20 atoms in the conventional cell
Cell: a = 11.584 Å, b = 6.435 Å, c = 6.862 Å, β = 126.18 °
Cs ×4 at 0.2523 0.5000 0.2519; neighbours 12 F at 3.20–3.47 Å
Rb ×2 at 0.5000 0.0000 0.5000; neighbours 6 F at 2.63 Å
Ta ×2 at 0.0000 0.0000 0.0000; neighbours 6 F at 2.05–2.08 Å
F ×8 at 0.4987 0.2988 0.7612; neighbours 1 Ta at 2.08 Å, 1 Rb at 2.63 Å, 4 Cs at 3.20–3.46 Å
F ×4 at 0.7810 0.0000 0.7843; neighbours 1 Ta at 2.05 Å, 1 Rb at 2.63 Å, 4 Cs at 3.23–3.47 Å
Volume 206.4 Å³ per formula unit, formation energy -29.19 eV per formula unit

### CsRb2TlF6
Space group Fm-3m (No. 225), 40 atoms in the conventional cell
Cell: a = 9.721 Å
Cs ×4 at 0.0000 0.0000 0.5000; neighbours 6 F at 2.73 Å
Rb ×8 at 0.7500 0.2500 0.2500; neighbours 12 F at 3.45 Å
Tl ×4 at 0.0000 0.5000 0.5000; neighbours 6 F at 2.13 Å
F ×24 at 0.7194 0.0000 0.5000; neighbours 1 Tl at 2.13 Å, 1 Cs at 2.73 Å, 4 Rb at 3.45 Å
Volume 229.6 Å³ per formula unit, formation energy -25.15 eV per formula unit

### Cs2RbTlF6
Space group Fm-3m (No. 225), 40 atoms in the conventional cell
Cell: a = 9.502 Å
Cs ×8 at 0.2500 0.7500 0.7500; neighbours 12 F at 3.37 Å
Rb ×4 at 0.0000 0.5000 0.0000; neighbours 6 F at 2.61 Å
Tl ×4 at 0.0000 0.0000 0.0000; neighbours 6 F at 2.14 Å
F ×24 at 0.2751 0.5000 0.0000; neighbours 1 Tl at 2.14 Å, 1 Rb at 2.61 Å, 4 Cs at 3.37 Å
Volume 214.5 Å³ per formula unit, formation energy -26.28 eV per formula unit

### CsRb2YF6
Space group Fm-3m (No. 225), 40 atoms in the conventional cell
Cell: a = 9.812 Å
Cs ×4 at 0.0000 0.5000 0.5000; neighbours 6 F at 2.76 Å
Rb ×8 at 0.2500 0.7500 0.7500; neighbours 12 F at 3.48 Å
Y ×4 at 0.0000 0.5000 0.0000; neighbours 6 F at 2.15 Å
F ×24 at 0.7191 0.5000 0.5000; neighbours 1 Y at 2.15 Å, 1 Cs at 2.76 Å, 4 Rb at 3.48 Å
Volume 236.1 Å³ per formula unit, formation energy -34.68 eV per formula unit

### CsReF8
Space group P4/nmm (No. 129), 20 atoms in the conventional cell, origin choice 2
Cell: a = 7.743 Å, c = 5.004 Å
Cs ×2 at 0.2500 0.7500 0.5000; neighbours 16 F at 3.08–3.72 Å
Re ×2 at 0.2500 0.2500 0.1139; neighbours 8 F at 1.88 Å
F ×8 at 0.9554 0.7500 0.0863; neighbours 1 Re at 1.88 Å, 2 Cs at 3.08–3.72 Å
F ×8 at 0.1054 0.1054 0.3211; neighbours 1 Re at 1.89 Å, 2 Cs at 3.10 Å
Volume 150.0 Å³ per formula unit, formation energy -22.34 eV per formula unit

### Cs2TlRhF6
Space group Fm-3m (No. 225), 40 atoms in the conventional cell
Cell: a = 9.154 Å
Cs ×8 at 0.7500 0.7500 0.2500; neighbours 12 F at 3.25 Å
Tl ×4 at 0.0000 0.0000 0.0000; neighbours 6 F at 2.60 Å
Rh ×4 at 0.5000 0.0000 0.0000; neighbours 6 F at 1.97 Å
F ×24 at 0.7156 0.0000 0.0000; neighbours 1 Rh at 1.97 Å, 1 Tl at 2.60 Å, 4 Cs at 3.25 Å
Volume 191.8 Å³ per formula unit, formation energy -23.28 eV per formula unit